## Relaxed crystal structures (computed, from a machine-learned potential, ±5 kJ/mol per atom)

### NaFeN
Space group P4/mmm (No. 123), 3 atoms in the conventional cell
Cell: a = 3.567 Å, c = 3.568 Å
Na ×1 at 0.5000 0.5000 0.5000
Fe ×1 at 0.0000 0.0000 0.0000
N ×1 at 0.0000 0.0000 0.5000
Volume 45.4 Å³ per formula unit, formation energy 63 kJ/mol

### NaFeN
Space group P6_3mc (No. 186), 6 atoms in the conventional cell
Cell: a = 3.328 Å, c = 9.137 Å
Na ×2 at 0.6667 0.3333 0.7638
Fe ×2 at 0.0000 0.0000 0.5284
N ×2 at 0.3333 0.6667 0.5524
Volume 43.8 Å³ per formula unit, formation energy 11 kJ/mol

### NaFeN
Space group Cmmm (No. 65), 12 atoms in the conventional cell
Cell: a = 6.707 Å, b = 7.632 Å, c = 3.508 Å
Na ×4 at 0.0000 0.2848 0.5000
Fe ×4 at 0.3210 0.5000 0.0000
N ×4 at 0.7211 0.5000 0.5000
Volume 44.9 Å³ per formula unit, formation energy 50 kJ/mol

### Fe3Nb3N
Space group Fd-3m (No. 227), 112 atoms in the conventional cell, origin choice 2
Cell: a = 11.348 Å
Nb ×48 at 0.3750 0.8750 0.1814
Fe ×16 at 0.5000 0.7500 0.7500
Fe ×32 at 0.7949 0.4551 0.9551
N ×16 at 0.5000 0.7500 0.2500
Volume 91.3 Å³ per formula unit, formation energy -331 kJ/mol

### Nd2Fe17N3
Space group R-3m (No. 166), 66 atoms in the conventional cell
Cell: a = 8.713 Å, c = 12.597 Å
Nd ×6 at 0.6667 0.3333 0.9903
Fe ×6 at 0.6667 0.3333 0.2386
Fe ×9 at 0.1667 0.8333 0.8333
Fe ×18 at 0.6154 0.9487 0.6667
Fe ×18 at 0.8383 0.6765 0.8196
N ×9 at 0.5000 0.0000 0.0000
Volume 276.1 Å³ per formula unit, formation energy -426 kJ/mol

### Nd2Fe17N2
Space group C2/m (No. 12), 42 atoms in the conventional cell
Cell: a = 9.728 Å, b = 8.649 Å, c = 6.544 Å, β = 98.52 °
Nd ×4 at 0.1582 0.5000 0.8446
Fe ×4 at 0.0000 0.7125 0.5000
Fe ×8 at 0.8592 0.1418 0.2186
Fe ×2 at 0.0000 0.0000 0.0000
Fe ×4 at 0.7500 0.7500 0.5000
Fe ×4 at 0.8451 0.5000 0.6434
Fe ×8 at 0.0988 0.7551 0.1598
Fe ×4 at 0.4042 0.5000 0.5948
N ×4 at 0.7500 0.2500 0.0000
Volume 272.2 Å³ per formula unit, formation energy -258 kJ/mol